Crystal structures of Ca3Co2O6 (calculated, ±7 kJ/mol)

A) P1, 147.1 Å³ per formula unit, energy above the lowest 222.0 kJ/mol; a = 3.345 Å, b = 6.725 Å, c = 6.982 Å, α = 104.1 °, β = 93.1 °, γ = 103.5 °
   Ca: 6 O at 2.15–2.65 Å
   Co: 4 to 5 O at 1.80–2.19 Å
   O: 1 to 3 Co at 1.80–2.19 Å, 1 to 5 Ca at 2.15–2.65 Å

B) R-3c, 121.6 Å³ per formula unit, energy above the lowest 0.0 kJ/mol; a = 9.025 Å, c = 10.341 Å
   Ca: 8 O at 2.33–2.53 Å
   Co: 6 O at 1.91–2.04 Å, 2 Co at 2.59 Å
   O: 2 Co at 1.91–2.04 Å, 4 Ca at 2.33–2.53 Å

---

Crystal structures of Ca3Co2Si4O14 (±15 kJ/mol)

1) Cm, 304.8 Å³ per formula unit, energy above the lowest 128.7 kJ/mol; a = 11.044 Å, b = 10.914 Å, c = 5.061 Å, β = 91.7 °
   Ca: 8 O at 2.35–2.89 Å
   Co: 4 O at 1.81–1.87 Å
   Si: 4 O at 1.58–1.68 Å
   O: 1 to 2 Si at 1.58–1.68 Å, 0 to 1 Co at 1.81–1.87 Å, 1 to 3 Ca at 2.35–2.89 Å

2) C2/c, 262.7 Å³ per formula unit, energy above the lowest 0.0 kJ/mol; a = 16.713 Å, b = 7.564 Å, c = 9.909 Å, β = 123.0 °
   Ca: 8 O at 2.31–3.14 Å
   Co: 6 O at 1.80–2.23 Å
   Si: 4 O at 1.59–1.66 Å
   O: 0 to 2 Si at 1.59–1.66 Å, 0 to 2 Co at 1.80–2.23 Å, 1 to 3 Ca at 2.31–3.14 Å

---

Crystal structures of Ca3Cr2N4 (±7 meV/atom)

1) C2/c, 119.8 Å³ per formula unit, relative energy 80 meV/atom; a = 10.673 Å, b = 8.340 Å, c = 5.386 Å, β = 91.9 °
   Ca (0.617, 0.366, 0.541): 6 N at 2.49–2.79 Å
   Ca (0.500, 0.101, 0.250): 6 N at 2.44–2.58 Å
   Cr (0.295, 0.876, 0.086): 4 N at 1.90–2.01 Å, 1 Cr at 2.48 Å
   N (0.620, 0.325, 0.027): 2 Cr at 1.94–2.01 Å, 5 Ca at 2.57–2.79 Å
   N (0.339, 0.927, 0.421): 2 Cr at 1.90–1.93 Å, 4 Ca at 2.44–2.52 Å
2) Pnna, 122.8 Å³ per formula unit, relative energy 0 meV/atom; a = 5.619 Å, b = 9.724 Å, c = 8.989 Å
   Ca (0.614, 0.655, 0.915): 6 N at 2.36–3.09 Å
   Ca (0.750, 0.000, 0.904): 6 N at 2.53–2.73 Å
   Cr (0.750, 0.000, 0.236): 4 N at 1.87 Å, 2 Cr at 2.49 Å
   Cr (0.654, 0.750, 0.250): 4 N at 1.94–1.97 Å, 2 Cr at 2.49 Å
   N (0.880, 0.854, 0.126): 2 Cr at 1.88–1.97 Å, 5 Ca at 2.36–3.09 Å
   N (0.503, 0.910, 0.337): 2 Cr at 1.87–1.94 Å, 4 Ca at 2.39–2.73 Å

---

Crystal structures of Ca3Er3BGe2O13 (±3 kcal/mol)

A) Pnn2, 279.5 Å³ per formula unit, relative energy 0.0 kcal/mol
   Ca: 7 O at 2.31–2.49 Å
   Er: 7 O at 2.26–2.36 Å
   Ge: 4 O at 1.74–1.78 Å
   B: 4 O at 1.46–1.49 Å
   O: 1 to 3 Er at 2.26–2.36 Å, 1 to 3 Ca at 2.31–2.49 Å, 0 to 1 Ge at 1.74–1.78 Å, 0 to 1 B at 1.46–1.49 Å

B) C2, 279.1 Å³ per formula unit, relative energy 1.6 kcal/mol
   Ca: 7 O at 2.31–2.49 Å
   Er: 7 O at 2.26–2.38 Å
   Ge: 4 O at 1.74–1.78 Å
   B: 4 O at 1.46–1.49 Å
   O: 1 to 3 Er at 2.26–2.38 Å, 1 to 3 Ca at 2.31–2.49 Å, 0 to 1 B at 1.46–1.49 Å, 0 to 1 Ge at 1.74–1.78 Å